# NdH3P2O6 polymorphs (computed, ±8 kJ/mol)

a) P2_1/c, 152.6 Å³ per formula unit, energy above the lowest 0.0 kJ/mol; a = 8.329 Å, b = 9.198 Å, c = 8.813 Å, β = 115.3 °
   Nd: 8 O at 2.29–2.59 Å
   P: 1 H at 1.39 Å, 3 O at 1.49–1.58 Å
   H: 0 to 1 P at 1.39 Å, 0 to 1 O at 1.03 Å
   O: 1 P at 1.49–1.58 Å, 1 to 2 Nd at 2.29–2.59 Å, 0 to 1 H at 1.03 Å

b) P2_1/c, 150.0 Å³ per formula unit, energy above the lowest 550.3 kJ/mol; a = 8.007 Å, b = 10.300 Å, c = 7.892 Å, β = 112.8 °
   Nd: 8 O at 2.31–3.18 Å
   P: 1 to 2 H at 1.38–1.40 Å, 2 to 3 O at 1.49–1.60 Å
   H: 1 P at 1.38–1.40 Å
   O: 0 to 1 P at 1.49–1.60 Å, 1 to 2 Nd at 2.31–3.18 Å, 0 to 1 O at 1.48 Å